Crystal structure (calculated, ±0.7 kcal/mol per atom)

K3YF6
Space group Fm-3m (No. 225), 40 atoms in the conventional cell
Cell: a = 9.222 Å
K ×8 at 0.7500 0.7500 0.2500; neighbours 12 F at 3.26 Å
K ×4 at 0.0000 0.5000 0.5000; neighbours 6 F at 2.47 Å
Y ×4 at 0.0000 0.5000 0.0000; neighbours 6 F at 2.14 Å
F ×24 at 0.7324 0.0000 0.0000; neighbours 1 Y at 2.14 Å, 5 K at 2.47–3.26 Å
Volume 196.1 Å³ per formula unit, formation energy -808 kcal/mol